# Crystal structures (calculated, machine-learned potential, ±1.2 kcal/mol per atom)

SmCuSn
Space group P6_3/mmc (No. 194), 6 atoms in the conventional cell
Cell: a = 4.488 Å, c = 7.663 Å
Sm ×2 at 0.0000 0.0000 0.5000
Cu ×2 at 0.6667 0.3333 0.2500
Sn ×2 at 0.6667 0.3333 0.7500
Volume 66.8 Å³ per formula unit, formation energy -49 kcal/mol

MgFe4TiO8
Space group C2/m (No. 12), 28 atoms in the conventional cell
Cell: a = 10.054 Å, b = 5.897 Å, c = 6.879 Å, β = 132.70 °
Mg ×2 at 0.5000 0.5000 0.5000
Ti ×2 at 0.5000 0.0000 0.5000
Fe ×4 at 0.2419 0.5000 0.4795
Fe ×4 at 0.7500 0.7500 0.0000
O ×8 at 0.9623 0.2577 0.6591
O ×4 at 0.2394 0.5000 0.1789
O ×4 at 0.2568 0.5000 0.8065
Volume 149.9 Å³ per formula unit, formation energy -650 kcal/mol

Mg14YCd
Space group P-6m2 (No. 187), 16 atoms in the conventional cell
Cell: a = 6.457 Å, c = 10.267 Å
Y ×1 at 0.6667 0.3333 0.0000
Mg ×3 at 0.6790 0.8395 0.0000
Mg ×3 at 0.6603 0.8302 0.5000
Mg ×6 at 0.8319 0.1681 0.2566
Mg ×2 at 0.3333 0.6667 0.2401
Cd ×1 at 0.6667 0.3333 0.5000
Volume 370.7 Å³ per formula unit, formation energy -7 kcal/mol

---

# Crystal structures (±0.05 eV per atom)

NaGa2Sn2P3S3O24
Space group P1 (No. 1), 105 atoms in the conventional cell
Cell: a = 8.303 Å, b = 8.322 Å, c = 21.915 Å, α = 89.91 °, β = 89.80 °, γ = 60.09 °
Na: neighbours 6 to 7 O at 2.30–2.99 Å
Ga: neighbours 6 O at 1.84–2.16 Å
Sn: neighbours 6 O at 1.94–2.09 Å
P: neighbours 4 O at 1.50–1.56 Å
S: neighbours 4 O at 1.44–1.49 Å
O: neighbours 0 to 1 P at 1.50–1.56 Å, 0 to 1 Sn at 1.94–2.09 Å, 0 to 1 S at 1.44–1.49 Å, 0 to 1 Ga at 1.84–2.16 Å, 0 to 1 Na at 2.30–2.99 Å
Volume 437.6 Å³ per formula unit, formation energy −72.02 eV per formula unit

---

HfMoP
Space group P-62m (No. 189), 9 atoms in the conventional cell
Cell: a = 6.863 Å, c = 3.415 Å
Hf ×3 at 0.0000 0.5959 0.0000; neighbours 5 P at 2.70–2.77 Å, 6 Mo at 2.91–2.97 Å, 6 Hf at 3.41–3.62 Å
Mo ×3 at 0.2530 0.0000 0.5000; neighbours 4 P at 2.44–2.61 Å, 6 Hf at 2.91–2.97 Å, 4 Mo at 3.01–3.41 Å
P ×2 at 0.6667 0.3333 0.5000; neighbours 3 Mo at 2.61 Å, 6 Hf at 2.70 Å
P ×1 at 0.0000 0.0000 0.0000; neighbours 6 Mo at 2.44 Å, 3 Hf at 2.77 Å
Volume 46.4 Å³ per formula unit, formation energy −3.15 eV per formula unit

---

CrNi3
Space group R-3m (No. 166), 12 atoms in the conventional cell
Cell: a = 2.488 Å, c = 24.460 Å
Cr ×3 at 0.0000 0.0000 0.0000; neighbours 6 Cr at 2.49 Å, 6 Ni at 2.49 Å
Ni ×6 at 0.0000 0.0000 0.2499; neighbours 9 Ni at 2.49 Å, 3 Cr at 2.49 Å
Ni ×3 at 0.3333 0.6667 0.1667; neighbours 12 Ni at 2.49 Å
Volume 43.7 Å³ per formula unit, formation energy 0.30 eV per formula unit
Same arrangement of atoms: Co3Pt, Tc3Pd, BaCa3, MgAg3